Crystal structure (computed, ±0.03 eV per atom)

Tm2TeO6
Space group P321 (No. 150), 27 atoms in the conventional cell
Cell: a = 8.974 Å, c = 5.111 Å
Tm ×3 at 0.0000 0.6192 0.5000; neighbours 6 O at 2.21–2.33 Å
Tm ×3 at 0.0000 0.2824 0.0000; neighbours 8 O at 2.17–3.17 Å
Te ×2 at 0.3333 0.6667 0.9983; neighbours 6 O at 1.92 Å
Te ×1 at 0.0000 0.0000 0.5000; neighbours 6 O at 1.91 Å
O ×6 at 0.0778 0.8774 0.2880; neighbours 1 Te at 1.91 Å, 3 Tm at 2.17–3.17 Å
O ×6 at 0.2248 0.7609 0.7835; neighbours 1 Te at 1.92 Å, 2 Tm at 2.23–2.28 Å
O ×6 at 0.1326 0.5425 0.2121; neighbours 1 Te at 1.92 Å, 2 Tm at 2.21–2.29 Å
Volume 118.8 Å³ per formula unit, formation energy -25.73 eV per formula unit


Crystal structure (±0.05 eV/atom)

BeH8N2F4
Space group Pnma (No. 62), 60 atoms in the conventional cell
Cell: a = 7.392 Å, b = 6.000 Å, c = 10.438 Å
Be ×4 at 0.2462 0.2500 0.0772
H ×8 at 0.6635 0.8877 0.5482
H ×8 at 0.1477 0.1129 0.6802
H ×4 at 0.9523 0.2500 0.6497
H ×4 at 0.8789 0.2500 0.1840
H ×4 at 0.9572 0.7500 0.2027
H ×4 at 0.1679 0.2500 0.3783
N ×4 at 0.9291 0.7500 0.2981
N ×4 at 0.6957 0.7500 0.6012
F ×4 at 0.7421 0.7500 0.0705
F ×4 at 0.4374 0.2500 0.1398
F ×8 at 0.1497 0.4653 0.1202
Volume 115.7 Å³ per formula unit, formation energy −1.474 eV/atom